Relaxed crystal structures (calculated, ±1.2 kcal/mol per atom)

KNO3
Space group P2_1/m (No. 11), 10 atoms in the conventional cell
Cell: a = 4.588 Å, b = 5.286 Å, c = 6.579 Å, β = 106.64 °
K ×2 at 0.0944 0.7500 0.2667; neighbours 9 O at 2.70–2.89 Å
N ×2 at 0.4962 0.2500 0.2580; neighbours 3 O at 1.25 Å
O ×4 at 0.6304 0.0450 0.3145; neighbours 1 N at 1.25 Å, 3 K at 2.73–2.89 Å
O ×2 at 0.7769 0.7500 0.8512; neighbours 1 N at 1.25 Å, 3 K at 2.70–2.86 Å
Volume 76.4 Å³ per formula unit, formation energy -121 kcal/mol

---

CdAs3
Space group Cm (No. 8), 16 atoms in the conventional cell
Cell: a = 11.335 Å, b = 7.129 Å, c = 4.377 Å, β = 92.77 °
Cd ×2 at 0.7654 0.0000 0.1183; neighbours 6 As at 2.74–3.19 Å, 2 Cd at 3.57 Å
Cd ×2 at 0.2526 0.0000 0.0948; neighbours 6 As at 2.67–3.02 Å, 2 Cd at 3.57 Å
As ×4 at 0.5135 0.7553 0.5794; neighbours 3 As at 2.44–2.46 Å
As ×4 at 0.7288 0.2291 0.6197; neighbours 1 As at 2.44 Å, 4 Cd at 2.74–3.02 Å
As ×2 at 0.4870 0.0000 0.1882; neighbours 2 As at 2.45 Å, 2 Cd at 2.67–3.19 Å
As ×2 at 0.0110 0.0000 0.2003; neighbours 2 As at 2.46 Å, 2 Cd at 2.79 Å
Volume 88.3 Å³ per formula unit, formation energy 2 kcal/mol

---

KCdN
Space group Cmcm (No. 63), 12 atoms in the conventional cell
Cell: a = 6.034 Å, b = 6.779 Å, c = 6.672 Å
K ×4 at 0.0000 0.0684 0.2500; neighbours 3 N at 2.67–3.10 Å
Cd ×4 at 0.0000 0.5000 0.0000; neighbours 2 N at 2.04 Å
N ×4 at 0.0000 0.6745 0.2500; neighbours 2 Cd at 2.04 Å, 3 K at 2.67–3.10 Å
Volume 68.2 Å³ per formula unit, formation energy 26 kcal/mol

---

Pt5CdAs
Space group P4/mmm (No. 123), 7 atoms in the conventional cell
Cell: a = 3.960 Å, c = 7.111 Å
Cd ×1 at 0.0000 0.0000 0.0000; neighbours 12 Pt at 2.80–2.84 Å
As ×1 at 0.5000 0.5000 0.5000; neighbours 8 Pt at 2.50 Å
Pt ×4 at 0.5000 0.0000 0.2862; neighbours 2 As at 2.50 Å, 7 Pt at 2.80–3.04 Å, 2 Cd at 2.84 Å
Pt ×1 at 0.5000 0.5000 0.0000; neighbours 4 Cd at 2.80 Å, 8 Pt at 2.84 Å
Volume 111.5 Å³ per formula unit, formation energy -40 kcal/mol
Same arrangement of atoms: Pd5TlP, Pt5SiPb, Pd5CdP, Pt5CdP

---

BaNiPr2O5
Space group Immm (No. 71), 18 atoms in the conventional cell
Cell: a = 3.837 Å, b = 5.905 Å, c = 11.609 Å
Ba ×2 at 0.5000 0.0000 0.5000; neighbours 10 O at 2.95 Å
Pr ×4 at 0.0000 0.0000 0.2024; neighbours 7 O at 2.35–2.49 Å
Ni ×2 at 0.5000 0.0000 0.0000; neighbours 6 O at 1.92–2.19 Å
O ×2 at 0.0000 0.0000 0.0000; neighbours 2 Ni at 1.92 Å, 2 Pr at 2.35 Å, 2 Ba at 2.95 Å
O ×8 at 0.0000 0.7420 0.3565; neighbours 1 Ni at 2.19 Å, 3 Pr at 2.35–2.49 Å, 2 Ba at 2.96 Å
Volume 131.5 Å³ per formula unit, formation energy -627 kcal/mol

---

NdAg2Tl
Space group Fm-3m (No. 225), 16 atoms in the conventional cell
Cell: a = 7.047 Å
Nd ×4 at 0.5000 0.0000 0.0000; neighbours 8 Ag at 3.05 Å, 6 Tl at 3.52 Å, 12 Nd at 4.98 Å
Tl ×4 at 0.0000 0.0000 0.0000; neighbours 8 Ag at 3.05 Å, 6 Nd at 3.52 Å
Ag ×8 at 0.2500 0.7500 0.2500; neighbours 4 Tl at 3.05 Å, 4 Nd at 3.05 Å, 6 Ag at 3.52 Å
Volume 87.5 Å³ per formula unit, formation energy -28 kcal/mol
Same arrangement of atoms: DyTaRu2, LuHfRh2, TbCu2Al, ErNbRu2

---

YZrSb
Space group I4/mmm (No. 139), 12 atoms in the conventional cell
Cell: a = 4.244 Å, c = 16.426 Å
Y ×4 at 0.0000 0.0000 0.3233; neighbours 5 Sb at 3.09–3.13 Å, 4 Zr at 3.60 Å, 8 Y at 3.85–4.24 Å
Zr ×4 at 0.5000 0.0000 0.0000; neighbours 8 Zr at 3.00–4.24 Å, 4 Sb at 3.04 Å, 4 Y at 3.60 Å
Sb ×4 at 0.0000 0.0000 0.1328; neighbours 4 Zr at 3.04 Å, 5 Y at 3.09–3.13 Å
Volume 74.0 Å³ per formula unit, formation energy -67 kcal/mol
Same arrangement of atoms: TmZrSb, DyZrSb, HoZrSb, HfVGe

---

Mn2FeV3P6O24
Space group R3 (No. 146), 108 atoms in the conventional cell
Cell: a = 8.492 Å, c = 20.726 Å
Mn ×3 at 0.3333 0.6667 0.6661; neighbours 6 O at 2.17–2.19 Å
Mn ×3 at 0.3333 0.6667 0.1668; neighbours 6 O at 2.23 Å
V ×3 at 0.3333 0.6667 0.0213; neighbours 6 O at 1.84–1.98 Å
V ×3 at 0.3333 0.6667 0.8083; neighbours 6 O at 1.93–2.03 Å
V ×3 at 0.3333 0.6667 0.3119; neighbours 6 O at 1.84–1.98 Å
Fe ×3 at 0.3333 0.6667 0.5229; neighbours 6 O at 1.92–2.06 Å
P ×9 at 0.9598 0.3351 0.0835; neighbours 4 O at 1.50–1.54 Å
P ×9 at 0.0008 0.7086 0.2502; neighbours 4 O at 1.50–1.55 Å
O ×9 at 0.1483 0.4747 0.3560; neighbours 1 P at 1.54 Å, 1 V at 1.84 Å
O ×9 at 0.9748 0.1638 0.0763; neighbours 1 P at 1.53 Å, 1 V at 2.03 Å, 1 Mn at 2.19 Å
O ×9 at 0.8668 0.3398 0.1445; neighbours 1 P at 1.50 Å, 1 Fe at 1.92 Å
O ×9 at 0.1530 0.5025 0.0857; neighbours 1 P at 1.54 Å, 1 V at 1.98 Å, 1 Mn at 2.23 Å
O ×9 at 0.0064 0.8079 0.1894; neighbours 1 P at 1.50 Å, 1 V at 1.93 Å
O ×9 at 0.8295 0.5232 0.2574; neighbours 1 P at 1.53 Å, 1 Fe at 2.06 Å, 1 Mn at 2.17 Å
O ×9 at 0.1688 0.6829 0.2477; neighbours 1 P at 1.55 Å, 1 V at 1.98 Å, 1 Mn at 2.23 Å
O ×9 at 0.1415 0.6589 0.9776; neighbours 1 P at 1.54 Å, 1 V at 1.84 Å
Volume 431.7 Å³ per formula unit, formation energy -2049 kcal/mol
Same arrangement of atoms: Co2CrTi3P6O24, Ni2CrV3P6O24, Li2Co3TiP6O24, NiMn2Ti3P6O24